## Lowest-energy products of mixtures of solids, 0 K (calculated)

CaI2 + DyI3: no products of lower energy found
GeTe + Sm2Te3 = Ge + 2 SmTe2   -4 ± 6 kcal/mol
2 RuBr3 + 6 Hg = 2 Ru + 3 Hg2Br2   -71 ± 6 kcal/mol
Ho2Te3 + Ru: no products of lower energy found
Ta3N5 + 5 Ho = 3 Ta + 5 HoN   -247 ± 30 kcal/mol
2 PtO2 + Eu2O3 = Eu2Pt2O7   -38 ± 4 kcal/mol
WCl4 + Os: no products of lower energy found
BaSe + Ti: no products of lower energy found
XeF4 + TbF3 = TbF4 + XeF3   -7 ± 1.5 kcal/mol
3 AgF + Bi = 3 Ag + BiF3   -72 ± 3 kcal/mol

* * *

SrBr2 + Au: no products of lower energy found
CaSe + MgSe: no products of lower energy found
7 Pr2O3 + 7 IrO2 ⟶ Ir + Pr2Ir2O7 + 4 Pr3IrO7   -59 ± 18 kcal/mol
RhF3 + IrF3: no products of lower energy found
PdO + Li2O ⟶ Li2PdO2   -8 ± 1.9 kcal/mol
SiSe2 + 2 Sn ⟶ Si + 2 SnSe   -10 ± 4 kcal/mol

* * *

LuN + DyN: no products of lower energy found

NdCl3 + IrCl3: no products of lower energy found

EuF3 + TiF4: no products of lower energy found

* * *

CaS + ZrS2: no products of lower energy found
HfF4 + 2 Ca = Hf + 2 CaF2   -524 ± 13 kJ/mol

* * *

6 PdI2 + 7 Ga ⟶ 4 GaI3 + 3 Pd2Ga   -1079 ± 50 kJ/mol
4 ReF7 + 7 Tc ⟶ 4 Re + 7 TcF4   -922 ± 70 kJ/mol

* * *

IrF4 + 2 Ni -> Ir + 2 NiF2   -155 ± 3 kcal/mol
5 TcF4 + 4 Nb -> 5 Tc + 4 NbF5   -577 ± 13 kcal/mol
Dy2O3 + Ba: no products of lower energy found
HoI3 + TaI5: no products of lower energy found
Li2Te + Ag2Te: no products of lower energy found
2 As2Se3 + 9 Ho2Se3 -> 4 As + 3 Ho6Se11   -22 ± 40 kcal/mol